Relaxed crystal structure (computed, ±0.6 kJ/mol per atom)

Lu
Space group P6_3/mmc (No. 194), 2 atoms in the conventional cell
Cell: a = 3.509 Å, c = 5.494 Å
Lu ×2; neighbours 12 Lu at 3.41–3.51 Å
Volume 29.3 Å³ per formula unit, formation energy 0 kJ/mol
Same arrangement of atoms: Pu, Ti, Y, Tm